Crystal structures (computed, ±5 kJ/mol per atom)

### Ba5Ca2Ta3O15
Space group P1 (No. 1), 50 atoms in the conventional cell
Cell: a = 8.390 Å, b = 10.252 Å, c = 10.296 Å, α = 80.77 °, β = 66.11 °, γ = 66.53 °
Ba ×1 at 0.6620 0.8993 0.2977; neighbours 12 O at 2.67–3.25 Å
Ba ×1 at 0.0539 0.2957 0.1075; neighbours 12 O at 2.70–3.35 Å
Ba ×1 at 0.4422 0.7060 0.9126; neighbours 12 O at 2.75–3.42 Å
Ba ×1 at 0.8528 0.0974 0.6991; neighbours 12 O at 2.75–3.15 Å
Ba ×1 at 0.2690 0.4960 0.4836; neighbours 12 O at 2.77–3.48 Å
Ba ×1 at 0.7702 0.4929 0.4827; neighbours 12 O at 2.75–3.47 Å
Ba ×1 at 0.1467 0.9055 0.2946; neighbours 12 O at 2.75–3.35 Å
Ba ×1 at 0.5508 0.2979 0.1032; neighbours 12 O at 2.74–3.25 Å
Ba ×1 at 0.9509 0.7012 0.9085; neighbours 12 O at 2.70–3.33 Å
Ba ×1 at 0.3655 0.0968 0.7041; neighbours 12 O at 2.78–3.23 Å
Ca ×1 at 0.3973 0.4014 0.8055; neighbours 6 O at 2.24–2.32 Å
Ca ×1 at 0.8022 0.7997 0.5987; neighbours 6 O at 2.24–2.33 Å
Ca ×1 at 0.2027 0.1959 0.3967; neighbours 6 O at 2.23–2.33 Å
Ca ×1 at 0.5969 0.6025 0.2002; neighbours 6 O at 2.25–2.39 Å
Ta ×1 at 0.0993 0.5998 0.2014; neighbours 6 O at 1.93–2.23 Å
Ta ×1 at 0.5169 0.9993 0.9997; neighbours 6 O at 1.94–2.33 Å
Ta ×1 at 0.9230 0.3976 0.7882; neighbours 6 O at 1.88–2.26 Å
Ta ×1 at 0.3147 0.7868 0.6054; neighbours 6 O at 1.89–2.23 Å
Ta ×1 at 0.6967 0.2024 0.4024; neighbours 6 O at 1.93–2.26 Å
Ta ×1 at 0.0082 0.0025 0.9979; neighbours 6 O at 1.94–2.17 Å
O ×1 at 0.0440 0.2863 0.6211; neighbours 1 Ta at 1.89 Å, 1 Ca at 2.28 Å, 4 Ba at 2.81–3.21 Å
O ×1 at 0.4665 0.6915 0.4279; neighbours 1 Ta at 1.90 Å, 1 Ca at 2.31 Å, 4 Ba at 2.76–3.35 Å
O ×1 at 0.8634 0.0915 0.1891; neighbours 2 Ta at 1.98–2.26 Å, 4 Ba at 2.88–3.00 Å
O ×1 at 0.2550 0.5171 0.0135; neighbours 1 Ta at 1.94 Å, 1 Ca at 2.24 Å, 4 Ba at 2.78–3.16 Å
O ×1 at 0.6484 0.9014 0.8164; neighbours 1 Ta at 1.96 Å, 1 Ca at 2.26 Å, 4 Ba at 2.95 Å
O ×1 at 0.4750 0.1920 0.3869; neighbours 1 Ta at 1.97 Å, 1 Ca at 2.23 Å, 4 Ba at 2.85–3.12 Å
O ×1 at 0.8762 0.5998 0.1771; neighbours 1 Ta at 1.99 Å, 1 Ca at 2.25 Å, 4 Ba at 2.70–3.05 Å
O ×1 at 0.2433 0.0017 0.9894; neighbours 2 Ta at 1.94–2.33 Å, 4 Ba at 2.84–3.01 Å
O ×1 at 0.6637 0.4118 0.8143; neighbours 1 Ta at 2.03 Å, 1 Ca at 2.32 Å, 4 Ba at 2.93–3.22 Å
O ×1 at 0.0702 0.8319 0.5801; neighbours 1 Ta at 2.03 Å, 1 Ca at 2.33 Å, 4 Ba at 2.75–3.33 Å
O ×1 at 0.1391 0.4199 0.2992; neighbours 1 Ta at 1.93 Å, 1 Ca at 2.30 Å, 4 Ba at 2.75–3.05 Å
O ×1 at 0.5336 0.8164 0.0941; neighbours 1 Ta at 1.95 Å, 1 Ca at 2.25 Å, 4 Ba at 2.81–3.07 Å
O ×1 at 0.9418 0.1893 0.9057; neighbours 2 Ta at 1.97–2.26 Å, 4 Ba at 2.91–3.13 Å
O ×1 at 0.3003 0.6188 0.7073; neighbours 1 Ta at 1.89 Å, 1 Ca at 2.27 Å, 4 Ba at 2.70–3.47 Å
O ×1 at 0.7434 0.0142 0.4889; neighbours 1 Ta at 1.95 Å, 1 Ca at 2.27 Å, 4 Ba at 2.86–3.01 Å
O ×1 at 0.9337 0.2034 0.3919; neighbours 1 Ta at 1.95 Å, 1 Ca at 2.25 Å, 4 Ba at 2.82–3.06 Å
O ×1 at 0.3099 0.6232 0.2192; neighbours 1 Ta at 1.96 Å, 1 Ca at 2.26 Å, 4 Ba at 2.75–3.25 Å
O ×1 at 0.7457 0.9984 0.0093; neighbours 2 Ta at 1.96–2.17 Å, 4 Ba at 2.87–3.07 Å
O ×1 at 0.1252 0.3824 0.8344; neighbours 1 Ta at 1.88 Å, 1 Ca at 2.26 Å, 4 Ba at 2.70–3.48 Å
O ×1 at 0.5118 0.8118 0.6305; neighbours 1 Ta at 1.89 Å, 1 Ca at 2.28 Å, 4 Ba at 2.78–3.31 Å
O ×1 at 0.2280 0.9779 0.5125; neighbours 1 Ta at 2.03 Å, 1 Ca at 2.33 Å, 4 Ba at 2.81–3.24 Å
O ×1 at 0.6608 0.3800 0.2892; neighbours 1 Ta at 1.98 Å, 1 Ca at 2.25 Å, 4 Ba at 2.79–3.04 Å
O ×1 at 0.0463 0.8111 0.0935; neighbours 2 Ta at 2.01–2.23 Å, 4 Ba at 2.86–2.94 Å
O ×1 at 0.4661 0.1806 0.8989; neighbours 1 Ta at 1.95 Å, 1 Ca at 2.26 Å, 4 Ba at 2.82–3.08 Å
O ×1 at 0.9032 0.5735 0.6914; neighbours 1 Ta at 1.90 Å, 1 Ca at 2.32 Å, 4 Ba at 2.81–3.42 Å
O ×1 at 0.3480 0.0963 0.1800; neighbours 1 Ta at 1.94 Å, 1 Ca at 2.25 Å, 4 Ba at 2.79–3.17 Å
O ×1 at 0.7235 0.4885 0.9766; neighbours 1 Ta at 2.03 Å, 1 Ca at 2.39 Å, 4 Ba at 2.74–3.35 Å
O ×1 at 0.1288 0.9036 0.8105; neighbours 2 Ta at 2.00–2.23 Å, 4 Ba at 2.85–3.12 Å
O ×1 at 0.5552 0.3040 0.5800; neighbours 1 Ta at 1.93 Å, 1 Ca at 2.31 Å, 4 Ba at 2.86–3.11 Å
O ×1 at 0.9280 0.7050 0.3814; neighbours 1 Ta at 1.98 Å, 1 Ca at 2.24 Å, 4 Ba at 2.67–3.27 Å
Volume 371.3 Å³ per formula unit, formation energy -7898 kJ/mol

### PrRhIn5
Space group P4/mmm (No. 123), 7 atoms in the conventional cell
Cell: a = 4.604 Å, c = 7.473 Å
Pr ×1 at 0.5000 0.5000 0.0000; neighbours 12 In at 3.24–3.26 Å, 2 Rh at 3.74 Å, 4 Pr at 4.60 Å
In ×4 at 0.5000 0.0000 0.3043; neighbours 2 Rh at 2.73 Å, 7 In at 2.93–3.26 Å, 2 Pr at 3.24 Å
In ×1 at 0.0000 0.0000 0.0000; neighbours 8 In at 3.24 Å, 4 Pr at 3.26 Å
Rh ×1 at 0.5000 0.5000 0.5000; neighbours 8 In at 2.73 Å, 2 Pr at 3.74 Å
Volume 158.4 Å³ per formula unit, formation energy -401 kJ/mol
Same arrangement of atoms: DyRhIn5, SmRhIn5, UFeGa5, TbRhIn5

### LuCuAl
Space group Imma (No. 74), 12 atoms in the conventional cell
Cell: a = 5.321 Å, b = 5.374 Å, c = 7.363 Å
Lu ×4 at 0.5000 0.7500 0.8765; neighbours 6 Cu at 3.05–3.14 Å, 6 Al at 3.08–3.12 Å, 4 Lu at 3.24 Å
Al ×4 at 0.0000 0.5000 0.0000; neighbours 4 Cu at 2.64 Å, 2 Al at 2.69 Å, 6 Lu at 3.08–3.12 Å
Cu ×4 at 0.7500 0.2500 0.7500; neighbours 4 Al at 2.64 Å, 2 Cu at 2.66 Å, 6 Lu at 3.05–3.14 Å
Volume 52.6 Å³ per formula unit, formation energy -115 kJ/mol

### Rb3Hf
Space group I4/mmm (No. 139), 8 atoms in the conventional cell
Cell: a = 6.259 Å, c = 11.352 Å
Rb ×4 at 0.5000 0.0000 0.7500; neighbours 8 Rb at 4.22–4.43 Å, 4 Hf at 4.22 Å
Rb ×2 at 0.5000 0.5000 0.0000; neighbours 8 Rb at 4.22 Å, 4 Hf at 4.43 Å
Hf ×2 at 0.0000 0.0000 0.0000; neighbours 12 Rb at 4.22–4.43 Å
Volume 222.4 Å³ per formula unit, formation energy 462 kJ/mol
Same arrangement of atoms: Ir3Pb, Eu3Hf, Ba3Er